Crystal structures (computed, ±3 kJ/mol per atom)

### Na9Mg5Nb7Si9S9O72
Space group P1 (No. 1), 111 atoms in the conventional cell
Cell: a = 8.717 Å, b = 8.741 Å, c = 22.120 Å, α = 89.40 °, β = 89.53 °, γ = 60.15 °
Na: neighbours 5 to 8 O at 2.21–3.04 Å
Mg: neighbours 6 O at 1.90–2.48 Å
Nb: neighbours 6 O at 1.81–2.25 Å
Si: neighbours 4 O at 1.54–1.74 Å
S: neighbours 4 O at 1.43–1.53 Å
O: neighbours 0 to 1 Si at 1.54–1.74 Å, 0 to 1 Mg at 1.90–2.48 Å, 0 to 2 Na at 2.21–3.04 Å, 0 to 1 S at 1.43–1.53 Å, 0 to 1 Nb at 1.81–2.25 Å
Volume 1461.7 Å³ per formula unit, formation energy -26086 kJ/mol

### Na42Mg8Nb16Si33S3O144
Space group P1 (No. 1), 246 atoms in the conventional cell
Cell: a = 8.970 Å, b = 15.510 Å, c = 21.752 Å, α = 90.23 °, β = 90.21 °, γ = 90.01 °
Na: neighbours 6 to 8 O at 2.22–3.05 Å
Mg: neighbours 6 O at 1.96–2.49 Å
Nb: neighbours 6 O at 1.84–2.28 Å
Si: neighbours 4 O at 1.56–1.71 Å
S: neighbours 4 O at 1.43–1.51 Å
O: neighbours 0 to 1 S at 1.43–1.51 Å, 0 to 1 Nb at 1.84–2.28 Å, 0 to 3 Na at 2.22–3.05 Å, 0 to 1 Si at 1.56–1.71 Å, 0 to 1 Mg at 1.96–2.49 Å
Volume 3026.2 Å³ per formula unit, formation energy -65599 kJ/mol

### Na18Mg16Nb8Si9S27O144
Space group P1 (No. 1), 222 atoms in the conventional cell
Cell: a = 8.692 Å, b = 15.012 Å, c = 21.938 Å, α = 89.65 °, β = 89.74 °, γ = 89.65 °
Na: neighbours 5 to 9 O at 2.16–2.99 Å
Mg: neighbours 5 to 6 O at 1.87–2.44 Å
Nb: neighbours 6 O at 1.79–2.17 Å
Si: neighbours 4 O at 1.55–1.76 Å
S: neighbours 4 O at 1.43–1.57 Å
O: neighbours 0 to 1 Si at 1.55–1.76 Å, 0 to 1 Mg at 1.87–2.44 Å, 0 to 3 Na at 2.16–2.99 Å, 0 to 1 S at 1.43–1.57 Å, 0 to 1 Nb at 1.79–2.17 Å
Volume 2862.5 Å³ per formula unit, formation energy -48761 kJ/mol

### Na18Mg4Nb8Si15S3O72
Space group P1 (No. 1), 120 atoms in the conventional cell
Cell: a = 8.907 Å, b = 8.912 Å, c = 21.888 Å, α = 90.05 °, β = 90.03 °, γ = 119.82 °
Na: neighbours 5 to 7 O at 2.21–3.05 Å
Mg: neighbours 6 O at 1.94–2.58 Å
Nb: neighbours 6 O at 1.84–2.27 Å
Si: neighbours 4 O at 1.56–1.72 Å
S: neighbours 4 O at 1.44–1.51 Å
O: neighbours 0 to 1 Si at 1.56–1.72 Å, 0 to 1 Mg at 1.94–2.58 Å, 0 to 3 Na at 2.21–3.05 Å, 0 to 1 S at 1.44–1.51 Å, 0 to 1 Nb at 1.84–2.27 Å
Volume 1507.5 Å³ per formula unit, formation energy -31372 kJ/mol

Crystal structures (±0.7 kcal/mol per atom)

### Na12Mg2Nb10Si15S3O72
Space group P1 (No. 1), 114 atoms in the conventional cell
Cell: a = 8.820 Å, b = 8.833 Å, c = 22.165 Å, α = 89.65 °, β = 89.63 °, γ = 60.10 °
Na: neighbours 6 to 8 O at 2.21–3.00 Å
Mg: neighbours 5 to 6 O at 1.98–2.47 Å
Nb: neighbours 6 O at 1.84–2.26 Å
Si: neighbours 4 O at 1.56–1.70 Å
S: neighbours 4 O at 1.44–1.49 Å
O: neighbours 0 to 1 Si at 1.56–1.70 Å, 0 to 1 Nb at 1.84–2.26 Å, 0 to 1 S at 1.44–1.49 Å, 0 to 3 Na at 2.21–3.00 Å, 0 to 1 Mg at 1.98–2.47 Å
Volume 1497.0 Å³ per formula unit, formation energy −7210 kcal/mol

---

### Na2Mg4Nb4Si3S9O48
Space group P1 (No. 1), 210 atoms in the conventional cell
Cell: a = 8.580 Å, b = 14.845 Å, c = 22.212 Å, α = 90.16 °, β = 90.01 °, γ = 90.08 °
Na: neighbours 6 O at 2.30–3.04 Å
Mg: neighbours 6 O at 1.86–2.24 Å
Nb: neighbours 6 O at 1.76–2.23 Å
Si: neighbours 4 O at 1.53–1.81 Å
S: neighbours 4 O at 1.43–1.56 Å
O: neighbours 0 to 1 S at 1.43–1.56 Å, 0 to 1 Mg at 1.86–2.24 Å, 0 to 1 Nb at 1.76–2.23 Å, 0 to 1 Si at 1.53–1.81 Å, 0 to 1 Na at 2.30–3.04 Å
Volume 943.0 Å³ per formula unit, formation energy −3595 kcal/mol